# Relaxed crystal structure (computed, from a machine-learned potential, ±0.03 eV per atom)

### Li2TiV3O8
Space group P1 (No. 1), 14 atoms in the conventional cell
Cell: a = 5.835 Å, b = 5.856 Å, c = 5.857 Å, α = 119.10 °, β = 90.48 °, γ = 119.61 °
Li ×1 at 0.5081 0.5027 0.5007; neighbours 6 O at 2.09–2.21 Å
Li ×1 at 0.9737 0.4823 0.5001; neighbours 6 O at 2.06–2.28 Å
Ti ×1 at 0.9911 0.0047 0.0247; neighbours 6 O at 1.84–2.13 Å, 1 V at 2.85 Å
V ×1 at 0.4871 0.9986 0.9733; neighbours 6 O at 1.76–2.06 Å, 1 V at 2.83 Å
V ×1 at 0.5021 0.5021 0.0011; neighbours 6 O at 1.99–2.09 Å, 1 V at 2.83 Å, 1 Ti at 2.85 Å
V ×1 at 0.0074 0.5033 0.0029; neighbours 6 O at 2.01–2.04 Å
O ×1 at 0.7360 0.4648 0.2130; neighbours 3 V at 1.96–2.01 Å, 2 Li at 2.10–2.15 Å
O ×1 at 0.2718 0.5355 0.7834; neighbours 3 V at 1.96–2.01 Å, 2 Li at 2.16–2.19 Å
O ×1 at 0.2431 0.4627 0.2197; neighbours 1 Ti at 1.94 Å, 2 V at 1.99–2.04 Å, 2 Li at 2.09–2.28 Å
O ×1 at 0.7672 0.5406 0.7855; neighbours 1 Ti at 1.95 Å, 2 V at 2.00–2.04 Å, 2 Li at 2.06–2.09 Å
O ×1 at 0.7386 0.9906 0.2137; neighbours 1 Ti at 1.84 Å, 2 V at 2.06 Å, 1 Li at 2.09 Å
O ×1 at 0.2455 0.9798 0.2076; neighbours 1 Ti at 1.93 Å, 2 V at 1.98–2.01 Å, 1 Li at 2.21 Å
O ×1 at 0.7687 0.0264 0.7931; neighbours 2 V at 1.94–2.01 Å, 1 Ti at 1.96 Å, 1 Li at 2.21 Å
O ×1 at 0.2594 0.0058 0.7810; neighbours 2 V at 1.76–2.09 Å, 1 Ti at 2.13 Å, 1 Li at 2.21 Å
Volume 143.7 Å³ per formula unit, formation energy −36.61 eV per formula unit